## Crystal structures (computed, from a machine-learned potential, ±0.03 eV per atom)

### BeZn3O4
Space group I-42m (No. 121), 16 atoms in the conventional cell
Cell: a = 4.374 Å, c = 8.607 Å
Be ×2 at 0.5000 0.5000 0.0000; neighbours 4 O at 1.67 Å
Zn ×2 at 0.0000 0.0000 0.0000; neighbours 4 O at 1.98 Å
Zn ×4 at 0.5000 0.0000 0.7500; neighbours 4 O at 1.96 Å
O ×8 at 0.2801 0.2801 0.8881; neighbours 1 Be at 1.67 Å, 3 Zn at 1.96–1.98 Å
Volume 82.3 Å³ per formula unit, formation energy -16.86 eV per formula unit

### Li3Co2MnO6
Space group Cm (No. 8), 24 atoms in the conventional cell
Cell: a = 14.965 Å, b = 2.838 Å, c = 5.023 Å, β = 108.81 °
Li ×2 at 0.3211 0.0000 0.1474; neighbours 6 O at 2.03–2.44 Å
Li ×2 at 0.0010 0.0000 0.5100; neighbours 6 O at 2.01–2.13 Å
Li ×2 at 0.1715 0.5000 0.8235; neighbours 6 O at 1.98–2.20 Å
Mn ×2 at 0.0010 0.5000 0.0094; neighbours 6 O at 1.86–1.94 Å
Co ×2 at 0.1664 0.0000 0.3283; neighbours 6 O at 1.90–1.95 Å
Co ×2 at 0.3330 0.5000 0.6625; neighbours 6 O at 2.01–2.18 Å
O ×2 at 0.4275 0.0000 0.6313; neighbours 1 Mn at 1.86 Å, 3 Li at 2.01–2.44 Å, 2 Co at 2.05 Å
O ×2 at 0.0787 0.0000 0.9447; neighbours 2 Mn at 1.93 Å, 1 Co at 1.95 Å, 3 Li at 2.12–2.20 Å
O ×2 at 0.2399 0.5000 0.2458; neighbours 3 Co at 1.92–2.11 Å, 3 Li at 2.03 Å
O ×2 at 0.2442 0.0000 0.7119; neighbours 3 Co at 1.90–2.01 Å, 3 Li at 1.98–2.12 Å
O ×2 at 0.4286 0.5000 0.0945; neighbours 2 Mn at 1.92 Å, 3 Li at 2.02–2.22 Å, 1 Co at 2.18 Å
O ×2 at 0.0875 0.5000 0.3908; neighbours 2 Co at 1.94 Å, 1 Mn at 1.94 Å, 3 Li at 2.13 Å
Volume 101.0 Å³ per formula unit, formation energy -22.34 eV per formula unit

### Li6FeS4
Space group Cm (No. 8), 22 atoms in the conventional cell
Cell: a = 14.185 Å, b = 3.712 Å, c = 7.198 Å, β = 119.95 °
Li ×2 at 0.8805 0.0000 0.1775; neighbours 5 S at 2.40–2.87 Å
Li ×2 at 0.6370 0.0000 0.0988; neighbours 5 S at 2.53–2.72 Å
Li ×2 at 0.6920 0.0000 0.7684; neighbours 4 S at 2.36–2.47 Å
Li ×2 at 0.8086 0.5000 0.3757; neighbours 4 S at 2.36–2.39 Å
Li ×2 at 0.8699 0.5000 0.8622; neighbours 5 S at 2.42–2.84 Å
Li ×2 at 0.6239 0.5000 0.4242; neighbours 5 S at 2.42–2.85 Å
Fe ×2 at 0.9747 0.0000 0.6958; neighbours 4 S at 2.30–2.59 Å
S ×2 at 0.5038 0.5000 0.0397; neighbours 1 Fe at 2.30 Å, 6 Li at 2.40–2.53 Å
S ×2 at 0.7457 0.5000 0.0009; neighbours 8 Li at 2.36–2.72 Å
S ×2 at 0.7646 0.0000 0.5193; neighbours 8 Li at 2.36–2.84 Å, 1 Fe at 2.59 Å
S ×2 at 0.5014 0.0000 0.5186; neighbours 6 Li at 2.39–2.87 Å, 2 Fe at 2.39 Å
Volume 164.2 Å³ per formula unit, formation energy -14.05 eV per formula unit

### NaTbTi4O12
Space group P1 (No. 1), 18 atoms in the conventional cell
Cell: a = 5.318 Å, b = 5.323 Å, c = 7.601 Å, α = 91.43 °, β = 91.46 °, γ = 90.66 °
Na ×1 at 0.5003 0.5032 0.9625; neighbours 9 O at 2.26–3.04 Å
Tb ×1 at 0.9949 0.9948 0.5348; neighbours 11 O at 2.21–3.09 Å
Ti ×1 at 0.4918 0.9878 0.7661; neighbours 6 O at 1.85–2.11 Å
Ti ×1 at 0.4933 0.0330 0.2362; neighbours 6 O at 1.83–2.14 Å
Ti ×1 at 0.9833 0.4962 0.7650; neighbours 6 O at 1.85–2.11 Å
Ti ×1 at 0.0329 0.4926 0.2362; neighbours 6 O at 1.83–2.14 Å
O ×1 at 0.7433 0.2293 0.7151; neighbours 2 Ti at 1.90–1.92 Å, 1 Tb at 2.30 Å, 1 Na at 2.71 Å
O ×1 at 0.8142 0.2126 0.2935; neighbours 2 Ti at 1.94–1.98 Å, 1 Tb at 2.38 Å
O ×1 at 0.2315 0.7407 0.7150; neighbours 2 Ti at 1.90–1.92 Å, 1 Tb at 2.31 Å, 1 Na at 2.68 Å
O ×1 at 0.2125 0.8137 0.2925; neighbours 2 Ti at 1.95–1.98 Å, 1 Tb at 2.39 Å
O ×1 at 0.7514 0.7502 0.6902; neighbours 2 Ti at 1.93–1.97 Å, 1 Tb at 2.21 Å, 1 Na at 2.83 Å
O ×1 at 0.7599 0.7594 0.3203; neighbours 2 Ti at 2.14 Å, 1 Tb at 2.36 Å
O ×1 at 0.2312 0.2294 0.7756; neighbours 2 Ti at 1.90–1.95 Å, 1 Na at 2.44 Å, 1 Tb at 2.49 Å
O ×1 at 0.3234 0.3232 0.1955; neighbours 2 Ti at 1.83 Å, 1 Na at 2.26 Å
O ×1 at 0.4187 0.0457 0.4959; neighbours 2 Ti at 2.02–2.11 Å, 2 Tb at 2.29–3.09 Å
O ×1 at 0.5323 0.9383 0.0048; neighbours 2 Ti at 1.84 Å, 2 Na at 2.33–3.04 Å
O ×1 at 0.0472 0.4188 0.4963; neighbours 2 Ti at 2.02–2.11 Å, 2 Tb at 2.30–3.09 Å
O ×1 at 0.9380 0.5311 0.0044; neighbours 2 Ti at 1.84 Å, 2 Na at 2.34–3.02 Å
Volume 215.0 Å³ per formula unit, formation energy -47.37 eV per formula unit

* * *

## Crystal structures (±0.05 eV/atom)

### Si3C10NO7
Space group Pca2_1 (No. 29), 84 atoms in the conventional cell
Cell: a = 8.673 Å, b = 13.576 Å, c = 10.412 Å
Si ×4 at 0.2543 0.0251 0.7473
Si ×4 at 0.9851 0.1349 0.6405
Si ×4 at 0.4626 0.8713 0.3553
C ×4 at 0.1067 0.5204 0.5049
C ×4 at 0.1509 0.4424 0.4284
C ×4 at 0.1694 0.3468 0.3975
C ×4 at 0.1192 0.3378 0.5200
C ×4 at 0.0580 0.3702 0.6332
C ×4 at 0.0636 0.4719 0.6155
C ×4 at 0.9193 0.3789 0.9600
C ×4 at 0.9146 0.2580 0.1535
C ×4 at 0.5810 0.3021 0.5519
C ×4 at 0.9944 0.3215 0.7456
N ×4 at 0.5436 0.3804 0.3362
O ×4 at 0.9512 0.1731 0.4973
O ×4 at 0.8571 0.0550 0.6753
O ×4 at 0.6375 0.8971 0.3207
O ×4 at 0.9781 0.2220 0.7471
O ×4 at 0.3886 0.7889 0.2590
O ×4 at 0.1521 0.0834 0.6434
O ×4 at 0.3579 0.9691 0.3469
Volume 306.5 Å³ per formula unit, formation energy -0.727 eV/atom

---

### ZnPrBi2O6
Space group C2 (No. 5), 20 atoms in the conventional cell
Cell: a = 9.927 Å, b = 5.962 Å, c = 6.051 Å, β = 124.40 °
Pr ×2 at 0.5000 0.5116 0.0000
Zn ×2 at 0.0000 0.5193 0.5000
Bi ×4 at 0.7563 0.0929 0.2905
O ×4 at 0.5594 0.2257 0.2987
O ×4 at 0.4378 0.7325 0.6684
O ×4 at 0.2570 0.9336 0.1686
Volume 147.7 Å³ per formula unit, formation energy -1.809 eV/atom

---

### Er2ZnAl
Space group Fm-3m (No. 225), 16 atoms in the conventional cell
Cell: a = 7.047 Å
Er ×8 at 0.2500 0.2500 0.2500
Al ×4 at 0.5000 0.0000 0.0000
Zn ×4 at 0.5000 0.0000 0.5000
Volume 87.5 Å³ per formula unit, formation energy -0.434 eV/atom
Same arrangement of atoms: Sr2PtZn, LiAg2Ge, Ac2TlSn

---

### Ta3C2
Space group P-3m1 (No. 164), 20 atoms in the conventional cell
Cell: a = 3.119 Å, c = 30.063 Å
Ta ×2 at 0.0000 0.0000 0.8765
Ta ×2 at 0.6667 0.3333 0.2053
Ta ×2 at 0.3333 0.6667 0.5408
Ta ×2 at 0.0000 0.0000 0.7118
Ta ×2 at 0.6667 0.3333 0.0415
Ta ×2 at 0.3333 0.6667 0.3764
C ×2 at 0.6667 0.3333 0.9166
C ×2 at 0.3333 0.6667 0.2455
C ×2 at 0.0000 0.0000 0.5809
C ×2 at 0.6667 0.3333 0.3323
Volume 63.3 Å³ per formula unit, formation energy -0.717 eV/atom

---

### Ni3TeO6
Space group R3 (No. 146), 30 atoms in the conventional cell
Cell: a = 5.087 Å, c = 13.696 Å
Ni ×3 at 0.0000 0.0000 0.9866
Ni ×3 at 0.0000 0.0000 0.7832
Ni ×3 at 0.6667 0.3333 0.8261
Te ×3 at 0.3333 0.6667 0.9583
O ×9 at 0.0253 0.6978 0.8884
O ×9 at 0.9585 0.3293 0.7163
Volume 102.3 Å³ per formula unit, formation energy -1.274 eV/atom
Same arrangement of atoms: Fe3TiO6, Li3MoF6, Li3AuF6, Mn3TeO6

---

### Ba5Ni4Lu8O21
Space group I4/m (No. 87), 76 atoms in the conventional cell
Cell: a = 13.469 Å, c = 5.605 Å
Ba ×8 at 0.5390 0.1391 0.0000
Ba ×2 at 0.0000 0.0000 0.0000
Lu ×8 at 0.1434 0.9122 0.5000
Lu ×8 at 0.3328 0.7495 0.5000
Ni ×8 at 0.7558 0.0406 0.0000
O ×16 at 0.4512 0.6777 0.2495
O ×16 at 0.7414 0.1473 0.7532
O ×2 at 0.5000 0.5000 0.0000
O ×8 at 0.4604 0.8679 0.5000
Volume 508.4 Å³ per formula unit, formation energy -3.149 eV/atom
Same arrangement of atoms: Ba5Zn4Yb8O21, Ba5Zn4Gd8O21, Ba5Zn4Ho8O21, Ba5Zn4Eu8O21